Crystal structures (calculated, ±1.2 kcal/mol per atom)

KSmHfZrO6
Space group F-43m (No. 216), 40 atoms in the conventional cell
Cell: a = 8.187 Å
K ×4 at 0.2500 0.7500 0.2500; neighbours 12 O at 2.89 Å
Sm ×4 at 0.2500 0.7500 0.7500; neighbours 12 O at 2.89 Å
Hf ×4 at 0.0000 0.5000 0.0000; neighbours 6 O at 2.04 Å
Zr ×4 at 0.0000 0.0000 0.0000; neighbours 6 O at 2.05 Å
O ×24 at 0.2495 0.5000 0.0000; neighbours 1 Hf at 2.04 Å, 1 Zr at 2.05 Å, 2 K at 2.89 Å, 2 Sm at 2.89 Å
Volume 137.2 Å³ per formula unit, formation energy -775 kcal/mol

K4Hf3Te17
Space group P2_1/c (No. 14), 96 atoms in the conventional cell
Cell: a = 10.089 Å, b = 29.899 Å, c = 11.603 Å, β = 115.04 °
K ×4 at 0.7305 0.9810 0.0360; neighbours 9 Te at 3.49–4.14 Å, 1 Hf at 4.22 Å, 1 K at 4.51 Å
K ×4 at 0.3059 0.7203 0.0656; neighbours 10 Te at 3.46–4.25 Å, 1 K at 4.66 Å
K ×4 at 0.2271 0.9321 0.4792; neighbours 10 Te at 3.45–4.17 Å, 1 Hf at 4.51 Å, 1 K at 4.66 Å
K ×4 at 0.7570 0.7038 0.5369; neighbours 10 Te at 3.46–4.02 Å
Hf ×4 at 0.4484 0.3829 0.1647; neighbours 8 Te at 2.92–2.99 Å, 2 Hf at 3.89–3.96 Å, 1 K at 4.51 Å
Hf ×4 at 0.7865 0.1191 0.9932; neighbours 8 Te at 2.90–3.00 Å, 2 Hf at 3.87–3.89 Å, 1 K at 4.22 Å
Hf ×4 at 0.8840 0.8814 0.6768; neighbours 9 Te at 2.94–3.09 Å, 2 Hf at 3.87–3.96 Å
Te ×4 at 0.3076 0.6800 0.7328; neighbours 1 Te at 2.89 Å, 2 Hf at 2.92–3.00 Å, 2 K at 3.55–4.05 Å
Te ×4 at 0.6979 0.0531 0.7820; neighbours 2 Te at 2.88–3.13 Å, 2 Hf at 2.97–2.99 Å, 2 K at 3.45–3.55 Å
Te ×4 at 0.2045 0.5984 0.2581; neighbours 2 Te at 2.85–3.08 Å, 2 Hf at 2.91–3.02 Å, 2 K at 3.46–4.14 Å
Te ×4 at 0.1292 0.1120 0.5862; neighbours 1 Te at 2.76 Å, 2 Hf at 2.96–3.00 Å, 1 K at 3.59 Å
Te ×4 at 0.6009 0.7104 0.7895; neighbours 3 Te at 2.89–3.24 Å, 1 Hf at 2.92 Å, 3 K at 3.66–3.87 Å
Te ×4 at 0.9952 0.4741 0.8393; neighbours 2 Te at 2.85–3.01 Å, 1 Hf at 3.07 Å, 3 K at 3.57–3.88 Å
Te ×4 at 0.9901 0.2920 0.8430; neighbours 2 Te at 2.83–3.21 Å, 1 Hf at 3.01 Å, 2 K at 3.52–3.59 Å
Te ×4 at 0.9461 0.6961 0.8637; neighbours 3 Te at 2.76–3.24 Å, 2 K at 3.46 Å
Te ×4 at 0.9930 0.1057 0.8745; neighbours 2 Te at 2.95–3.13 Å, 1 Hf at 2.97 Å, 3 K at 3.62–3.92 Å
Te ×4 at 0.4054 0.0223 0.7190; neighbours 2 Te at 2.88–3.26 Å, 1 Hf at 2.98 Å, 3 K at 3.64–3.95 Å
Te ×4 at 0.6178 0.6177 0.2430; neighbours 2 Te at 2.82–2.89 Å, 1 Hf at 3.09 Å, 3 K at 4.02–4.25 Å
Te ×4 at 0.3837 0.4416 0.9467; neighbours 2 Te at 2.82–3.26 Å, 2 Hf at 2.92–3.05 Å, 2 K at 3.66–4.17 Å
Te ×4 at 0.9738 0.9449 0.8965; neighbours 2 Hf at 2.92–2.99 Å, 2 Te at 2.95–3.01 Å, 2 K at 3.53–3.63 Å
Te ×4 at 0.6221 0.1796 0.0870; neighbours 2 Te at 2.82–3.08 Å, 1 Hf at 2.96 Å, 3 K at 3.54–3.97 Å
Te ×4 at 0.0138 0.1849 0.1161; neighbours 1 Te at 2.83 Å, 2 Hf at 2.90–2.94 Å, 2 K at 3.51–4.14 Å
Te ×4 at 0.4717 0.1080 0.9270; neighbours 1 Te at 2.82 Å, 2 Hf at 2.95 Å, 2 K at 3.49–3.81 Å
Te ×4 at 0.3779 0.3219 0.9503; neighbours 2 Te at 2.89–3.09 Å, 2 Hf at 2.92–3.00 Å, 2 K at 3.51–3.81 Å
Volume 792.8 Å³ per formula unit, formation energy -405 kcal/mol

La3Hf
Space group Pm-3m (No. 221), 4 atoms in the conventional cell
Cell: a = 5.045 Å
La ×3 at 0.0000 0.5000 0.5000; neighbours 14 La at 3.57–5.05 Å, 4 Hf at 3.57 Å
Hf ×1 at 0.0000 0.0000 0.0000; neighbours 12 La at 3.57 Å
Volume 128.4 Å³ per formula unit, formation energy 20 kcal/mol

Li7La3Hf2O12
Space group I4_1/acd (No. 142), 192 atoms in the conventional cell, origin choice 2
Cell: a = 13.054 Å, c = 12.521 Å
Li ×8 at 0.0000 0.7500 0.6250; neighbours 4 O at 1.90 Å
Li ×16 at 0.6787 0.4287 0.3750; neighbours 6 O at 1.93–2.48 Å
Li ×32 at 0.5814 0.0864 0.6940; neighbours 4 O at 1.85–2.17 Å
La ×8 at 0.0000 0.7500 0.8750; neighbours 8 O at 2.52–2.61 Å
La ×16 at 0.1276 0.5000 0.7500; neighbours 8 O at 2.45–2.61 Å
Hf ×16 at 0.5000 0.0000 0.5000; neighbours 6 O at 2.08 Å
O ×32 at 0.9654 0.5550 0.8470; neighbours 3 Li at 1.93–2.05 Å, 1 Hf at 2.10 Å, 2 La at 2.54–2.61 Å
O ×32 at 0.0541 0.3536 0.4649; neighbours 2 Li at 1.90–2.17 Å, 1 Hf at 2.08 Å, 2 La at 2.52–2.61 Å
O ×32 at 0.1495 0.5278 0.5525; neighbours 3 Li at 1.85–2.48 Å, 1 Hf at 2.09 Å, 2 La at 2.45–2.52 Å
Volume 266.7 Å³ per formula unit, formation energy -1726 kcal/mol

Mg6LaHf
Space group Cmmm (No. 65), 16 atoms in the conventional cell
Cell: a = 9.084 Å, b = 9.255 Å, c = 4.622 Å
La ×2 at 0.0000 0.0000 0.5000; neighbours 12 Mg at 3.24–3.36 Å, 4 Hf at 4.54–4.63 Å, 2 La at 4.62 Å
Hf ×2 at 0.0000 0.5000 0.5000; neighbours 12 Mg at 3.15–3.24 Å, 4 La at 4.54–4.63 Å
Mg ×4 at 0.7500 0.7500 0.5000; neighbours 2 La at 3.24 Å, 2 Hf at 3.24 Å, 8 Mg at 3.24–3.27 Å
Mg ×4 at 0.7644 0.5000 0.0000; neighbours 8 Mg at 3.06–3.43 Å, 2 Hf at 3.15 Å, 2 La at 3.33 Å
Mg ×4 at 0.0000 0.7361 0.0000; neighbours 8 Mg at 3.06–3.43 Å, 2 Hf at 3.18 Å, 2 La at 3.36 Å
Volume 194.3 Å³ per formula unit, formation energy 8 kcal/mol

Mg14LaHf
Space group Amm2 (No. 38), 32 atoms in the conventional cell
Cell: a = 10.421 Å, b = 6.356 Å, c = 11.478 Å
La ×2 at 0.5000 0.5000 0.6808; neighbours 2 Hf at 3.19 Å, 10 Mg at 3.23–3.34 Å
Hf ×2 at 0.5000 0.0000 0.6569; neighbours 10 Mg at 3.13–3.43 Å, 2 La at 3.19 Å
Mg ×2 at 0.0000 0.5000 0.6679; neighbours 12 Mg at 3.15–3.29 Å
Mg ×2 at 0.0000 0.0000 0.6677; neighbours 12 Mg at 3.16–3.30 Å
Mg ×4 at 0.5000 0.7444 0.4235; neighbours 8 Mg at 3.11–3.33 Å, 2 Hf at 3.13–3.43 Å, 2 La at 3.23–3.34 Å
Mg ×4 at 0.0000 0.7456 0.4175; neighbours 12 Mg at 3.09–3.30 Å
Mg ×8 at 0.2448 0.7527 0.5801; neighbours 10 Mg at 3.14–3.37 Å, 1 Hf at 3.21 Å, 1 La at 3.32 Å
Mg ×4 at 0.2374 0.0000 0.3377; neighbours 11 Mg at 3.09–3.37 Å, 1 La at 3.28 Å
Mg ×4 at 0.2588 0.5000 0.3240; neighbours 1 Hf at 3.16 Å, 11 Mg at 3.17–3.35 Å
Volume 380.2 Å³ per formula unit, formation energy 22 kcal/mol

Mg14LaHfO16
Space group Pm (No. 6), 32 atoms in the conventional cell
Cell: a = 8.222 Å, b = 4.090 Å, c = 10.439 Å, β = 90.30 °
La ×1 at 0.9920 0.5000 0.0445; neighbours 5 O at 2.41–2.67 Å
Hf ×1 at 0.5226 0.5000 0.0257; neighbours 5 O at 2.05–2.21 Å
Mg ×1 at 0.9980 0.5000 0.5180; neighbours 6 O at 2.03–2.28 Å
Mg ×1 at 0.4992 0.5000 0.5328; neighbours 5 O at 1.96–2.05 Å
Mg ×1 at 0.7539 0.0000 0.9195; neighbours 5 O at 2.04–2.10 Å
Mg ×1 at 0.2525 0.0000 0.9271; neighbours 5 O at 2.05–2.08 Å
Mg ×1 at 0.7466 0.0000 0.5160; neighbours 6 O at 1.99–2.18 Å
Mg ×1 at 0.2509 0.0000 0.5148; neighbours 6 O at 2.03–2.26 Å
Mg ×1 at 0.0012 0.0000 0.7248; neighbours 6 O at 2.05–2.19 Å
Mg ×1 at 0.4997 0.0000 0.7276; neighbours 6 O at 2.03–2.32 Å
Mg ×1 at 0.9968 0.0000 0.3129; neighbours 5 O at 2.05–2.12 Å
Mg ×1 at 0.4989 0.0000 0.2944; neighbours 5 O at 2.01–2.31 Å
Mg ×1 at 0.7517 0.5000 0.7225; neighbours 6 O at 2.05–2.17 Å
Mg ×1 at 0.2492 0.5000 0.7254; neighbours 6 O at 2.04–2.42 Å
Mg ×1 at 0.7471 0.5000 0.3034; neighbours 5 O at 2.06–2.25 Å
Mg ×1 at 0.2471 0.5000 0.3110; neighbours 5 O at 2.05–2.13 Å
O ×1 at 0.0021 0.5000 0.7124; neighbours 5 Mg at 2.03–2.06 Å
O ×1 at 0.4976 0.5000 0.7209; neighbours 5 Mg at 1.96–2.09 Å
O ×1 at 0.9984 0.5000 0.3000; neighbours 5 Mg at 2.05–2.28 Å, 1 La at 2.67 Å
O ×1 at 0.4872 0.5000 0.2355; neighbours 4 Mg at 2.13–2.25 Å, 1 Hf at 2.21 Å
O ×1 at 0.7476 0.0000 0.7244; neighbours 6 Mg at 2.04–2.18 Å
O ×1 at 0.2530 0.0000 0.7309; neighbours 6 Mg at 2.03–2.26 Å
O ×1 at 0.7405 0.0000 0.3250; neighbours 5 Mg at 1.99–2.11 Å
O ×1 at 0.2548 0.0000 0.3199; neighbours 5 Mg at 2.03–2.12 Å
O ×1 at 0.0025 0.0000 0.9232; neighbours 3 Mg at 2.04–2.07 Å, 2 La at 2.41 Å
O ×1 at 0.5011 0.0000 0.9496; neighbours 3 Mg at 2.06–2.32 Å, 2 Hf at 2.20 Å
O ×1 at 0.0003 0.0000 0.5150; neighbours 6 Mg at 2.05–2.19 Å
O ×1 at 0.4975 0.0000 0.5157; neighbours 6 Mg at 2.03–2.31 Å
O ×1 at 0.7328 0.5000 0.9215; neighbours 1 Hf at 2.05 Å, 3 Mg at 2.05–2.08 Å, 1 La at 2.48 Å
O ×1 at 0.2795 0.5000 0.9565; neighbours 3 Mg at 2.08–2.42 Å, 1 Hf at 2.12 Å, 1 La at 2.54 Å
O ×1 at 0.7441 0.5000 0.5151; neighbours 6 Mg at 2.02–2.21 Å
O ×1 at 0.2535 0.5000 0.5141; neighbours 6 Mg at 2.03–2.21 Å
Volume 351.0 Å³ per formula unit, formation energy -2144 kcal/mol

Mg14LaHfO16
Space group Pm (No. 6), 32 atoms in the conventional cell
Cell: a = 8.303 Å, b = 4.090 Å, c = 10.717 Å, β = 92.12 °
La ×1 at 0.9618 0.5000 0.9571; neighbours 5 O at 2.42–2.78 Å
Hf ×1 at 0.5010 0.5000 0.4919; neighbours 6 O at 2.03–2.11 Å
Mg ×1 at 0.0052 0.5000 0.4896; neighbours 6 O at 2.05–2.27 Å
Mg ×1 at 0.5011 0.5000 0.0113; neighbours 4 O at 2.01–2.18 Å
Mg ×1 at 0.0034 0.0000 0.2626; neighbours 6 O at 2.01–2.52 Å
Mg ×1 at 0.0097 0.0000 0.6964; neighbours 5 O at 2.05–2.19 Å
Mg ×1 at 0.4789 0.0000 0.2635; neighbours 6 O at 2.01–2.29 Å
Mg ×1 at 0.5338 0.0000 0.7385; neighbours 4 O at 2.03–2.18 Å
Mg ×1 at 0.7159 0.0000 0.0793; neighbours 5 O at 2.04–2.50 Å
Mg ×1 at 0.7673 0.0000 0.4786; neighbours 6 O at 1.98–2.20 Å
Mg ×1 at 0.2513 0.0000 0.9940; neighbours 4 O at 1.99–2.15 Å
Mg ×1 at 0.2426 0.0000 0.5005; neighbours 6 O at 1.96–2.18 Å
Mg ×1 at 0.7514 0.5000 0.2728; neighbours 6 O at 2.00–2.23 Å
Mg ×1 at 0.7632 0.5000 0.6894; neighbours 5 O at 2.04–2.23 Å
Mg ×1 at 0.2350 0.5000 0.2946; neighbours 5 O at 1.98–2.10 Å
Mg ×1 at 0.2636 0.5000 0.7397; neighbours 5 O at 2.09–2.18 Å
O ×1 at 0.7271 0.5000 0.0864; neighbours 4 Mg at 2.00–2.05 Å, 1 La at 2.43 Å
O ×1 at 0.7507 0.5000 0.4809; neighbours 5 Mg at 2.05–2.23 Å, 1 Hf at 2.08 Å
O ×1 at 0.2669 0.5000 0.9432; neighbours 4 Mg at 2.05–2.18 Å, 1 La at 2.54 Å
O ×1 at 0.2546 0.5000 0.4903; neighbours 1 Hf at 2.05 Å, 4 Mg at 2.05–2.10 Å
O ×1 at 0.7430 0.0000 0.2783; neighbours 6 Mg at 2.05–2.19 Å
O ×1 at 0.7572 0.0000 0.6669; neighbours 5 Mg at 2.02–2.11 Å
O ×1 at 0.2429 0.0000 0.2986; neighbours 5 Mg at 2.01–2.16 Å
O ×1 at 0.2739 0.0000 0.6986; neighbours 5 Mg at 2.09–2.19 Å
O ×1 at 0.0166 0.0000 0.0720; neighbours 3 Mg at 2.05–2.50 Å, 2 La at 2.42 Å
O ×1 at 0.0058 0.0000 0.4977; neighbours 6 Mg at 1.96–2.52 Å
O ×1 at 0.4699 0.0000 0.0763; neighbours 5 Mg at 1.99–2.18 Å
O ×1 at 0.5022 0.0000 0.4768; neighbours 2 Hf at 2.05 Å, 3 Mg at 2.18–2.29 Å
O ×1 at 0.9964 0.5000 0.2958; neighbours 5 Mg at 1.98–2.08 Å
O ×1 at 0.0090 0.5000 0.7012; neighbours 5 Mg at 2.04–2.27 Å, 1 La at 2.78 Å
O ×1 at 0.4858 0.5000 0.2952; neighbours 4 Mg at 2.07–2.23 Å, 1 Hf at 2.11 Å
O ×1 at 0.5130 0.5000 0.6818; neighbours 1 Hf at 2.03 Å, 4 Mg at 2.08–2.18 Å
Volume 363.6 Å³ per formula unit, formation energy -2124 kcal/mol